Crystal structure (calculated, machine-learned potential, ±1.2 kcal/mol per atom)

### RbH2PO2
Space group Pnma (No. 62), 24 atoms in the conventional cell
Cell: a = 7.829 Å, b = 6.390 Å, c = 7.380 Å
Rb ×4; neighbours 6 O at 2.83–3.00 Å, 1 H at 3.09 Å
P ×4; neighbours 2 H at 1.41 Å, 2 O at 1.50 Å
H ×4; neighbours 1 P at 1.41 Å
H ×4; neighbours 1 P at 1.41 Å, 1 Rb at 3.09 Å
O ×8; neighbours 1 P at 1.50 Å, 3 Rb at 2.83–3.00 Å
Volume 92.3 Å³ per formula unit, formation energy −207 kcal/mol